Lowest-energy products of mixtures of solids, 0 K (computed)

3 PbS + 2 La → 3 Pb + La2S3   -9.48 ± 0.3 eV
CuF2 + MgF2: no products of lower energy found
Ho2Se3 + Pb: no products of lower energy found
EuBr2 + Zn: no products of lower energy found
SmN + Ta3N5: no products of lower energy found
OsS2 + Li2S: no products of lower energy found
2 CsCl + MnCl2 → Cs2MnCl4   -0.53 ± 0.05 eV
P2S5 + Gd2S3 → 2 GdPS4   -1.43 ± 0.3 eV